Relaxed crystal structures (calculated, from a machine-learned potential, ±0.05 eV/atom)

Mo2Si3O12
Space group Ia-3d (No. 230), 136 atoms in the conventional cell
Cell: a = 11.748 Å
Si ×24 at 0.7500 0.1250 0.0000; neighbours 4 O at 1.63 Å
Mo ×16 at 0.7500 0.2500 0.2500; neighbours 6 O at 1.89 Å
O ×96 at 0.3506 0.0410 0.5445; neighbours 1 Si at 1.63 Å, 1 Mo at 1.89 Å
Volume 202.7 Å³ per formula unit, formation energy -2.354 eV/atom
Same arrangement of atoms: W2Si3O12, Si3Te2O12, Cr2Si3O12, Mo2Ge3O12

---

Pb2Re3S6
Space group C2/c (No. 15), 88 atoms in the conventional cell
Cell: a = 16.693 Å, b = 9.142 Å, c = 11.980 Å, β = 91.52 °
Re ×8 at 0.2003 0.6811 0.1273; neighbours 5 S at 2.37–2.50 Å, 4 Re at 2.59–2.64 Å
Re ×8 at 0.2899 0.9088 0.0813; neighbours 5 S at 2.38–2.51 Å, 4 Re at 2.58–2.64 Å
Re ×8 at 0.3395 0.6471 0.0413; neighbours 5 S at 2.39–2.45 Å, 4 Re at 2.58–2.63 Å
Pb ×4 at 0.5000 0.9015 0.2500; neighbours 6 S at 2.94–3.42 Å
Pb ×8 at 0.0765 0.7812 0.5484; neighbours 6 S at 2.72–3.57 Å
Pb ×4 at 0.5000 0.3137 0.2500; neighbours 6 S at 2.66–3.11 Å
S ×8 at 0.3214 0.7381 0.2260; neighbours 3 Re at 2.37–2.39 Å, 2 Pb at 3.16–3.34 Å
S ×8 at 0.1367 0.5957 0.3020; neighbours 2 Re at 2.50 Å, 3 Pb at 2.94–3.57 Å
S ×8 at 0.1576 0.9330 0.1517; neighbours 3 Re at 2.40–2.43 Å, 2 Pb at 3.11–3.18 Å
S ×8 at 0.0845 0.6360 0.0113; neighbours 3 Re at 2.39–2.45 Å, 2 Pb at 3.06–3.42 Å
S ×8 at 0.2480 0.9442 0.4229; neighbours 3 Re at 2.41 Å
S ×8 at 0.4592 0.5351 0.1159; neighbours 1 Re at 2.40 Å, 3 Pb at 2.66–3.09 Å
Volume 228.5 Å³ per formula unit, formation energy -0.452 eV/atom

---

Mg14NbMo
Space group Pm (No. 6), 16 atoms in the conventional cell
Cell: a = 6.144 Å, b = 10.100 Å, c = 6.291 Å, β = 118.94 °
Mg ×1 at 0.6663 0.5000 0.8326; neighbours 12 Mg at 3.07–3.24 Å
Mg ×1 at 0.1663 0.5000 0.8340; neighbours 12 Mg at 3.07–3.23 Å
Mg ×1 at 0.6742 0.0000 0.3516; neighbours 8 Mg at 2.96–3.12 Å, 2 Nb at 3.03–3.29 Å, 2 Mo at 3.07–3.28 Å
Mg ×1 at 0.6694 0.5000 0.3392; neighbours 12 Mg at 3.06–3.32 Å
Mg ×1 at 0.1558 0.0000 0.3203; neighbours 8 Mg at 3.05–3.10 Å, 2 Mo at 3.09–3.24 Å, 2 Nb at 3.13–3.23 Å
Mg ×1 at 0.1673 0.5000 0.3310; neighbours 12 Mg at 3.06–3.20 Å
Mg ×2 at 0.8440 0.2302 0.6838; neighbours 10 Mg at 2.96–3.32 Å, 1 Mo at 3.09 Å, 1 Nb at 3.13 Å
Mg ×2 at 0.3281 0.2446 0.6594; neighbours 1 Mo at 2.92 Å, 1 Nb at 2.92 Å, 10 Mg at 3.06–3.20 Å
Mg ×2 at 0.8268 0.2480 0.1575; neighbours 11 Mg at 3.02–3.27 Å, 1 Nb at 3.06 Å
Mg ×2 at 0.3338 0.2407 0.1531; neighbours 1 Mo at 2.99 Å, 11 Mg at 3.02–3.29 Å
Nb ×1 at 0.6134 0.0000 0.8434; neighbours 2 Mo at 2.39–3.75 Å, 10 Mg at 2.92–3.29 Å
Mo ×1 at 0.2225 0.0000 0.8401; neighbours 2 Nb at 2.39–3.75 Å, 10 Mg at 2.92–3.28 Å
Volume 341.6 Å³ per formula unit, formation energy 0.147 eV/atom

---

Relaxed crystal structure (±0.7 kcal/mol per atom)

Mg2Si3O9
Space group P2_1/c (No. 14), 112 atoms in the conventional cell
Cell: a = 5.190 Å, b = 11.053 Å, c = 23.824 Å, β = 101.34 °
Mg ×4 at 0.2313 0.4691 0.4772; neighbours 6 O at 1.94–2.14 Å
Mg ×4 at 0.6784 0.3790 0.4128; neighbours 6 O at 2.09–2.22 Å
Mg ×4 at 0.1316 0.2932 0.3477; neighbours 6 O at 1.92–2.17 Å
Mg ×4 at 0.5894 0.2232 0.3016; neighbours 6 O at 1.95–2.45 Å
Si ×4 at 0.8221 0.6691 0.4085; neighbours 4 O at 1.61–1.63 Å
Si ×4 at 0.7584 0.5170 0.2986; neighbours 4 O at 1.60–1.66 Å
Si ×4 at 0.2144 0.4432 0.2414; neighbours 4 O at 1.60–1.68 Å
Si ×4 at 0.6253 0.2533 0.5350; neighbours 4 O at 1.61 Å
Si ×4 at 0.5258 0.0996 0.4249; neighbours 4 O at 1.61–1.63 Å
Si ×4 at 0.9704 0.0268 0.3723; neighbours 4 O at 1.60–1.63 Å
O ×4 at 0.8522 0.5449 0.4455; neighbours 1 Si at 1.62 Å, 3 Mg at 1.98–2.14 Å
O ×4 at 0.2575 0.4309 0.3982; neighbours 1 O at 1.58 Å, 3 Mg at 1.96–2.22 Å
O ×4 at 0.7579 0.3884 0.3297; neighbours 1 Si at 1.60 Å, 3 Mg at 2.08–2.17 Å
O ×4 at 0.2629 0.3181 0.2753; neighbours 1 Si at 1.60 Å, 2 Mg at 1.99 Å
O ×4 at 0.0816 0.7516 0.4260; neighbours 2 Si at 1.61 Å
O ×4 at 0.7613 0.6312 0.3411; neighbours 2 Si at 1.62 Å
O ×4 at 0.0050 0.5257 0.2671; neighbours 2 Si at 1.61–1.63 Å
O ×4 at 0.4852 0.5296 0.2491; neighbours 2 Si at 1.66–1.68 Å, 1 Mg at 2.45 Å
O ×4 at 0.1097 0.4178 0.1741; neighbours 2 Si at 1.61–1.63 Å
O ×4 at 0.7138 0.2390 0.2148; neighbours 1 Mg at 2.29 Å
O ×4 at 0.5995 0.3764 0.4971; neighbours 1 Si at 1.62 Å, 3 Mg at 1.96–2.14 Å
O ×4 at 0.1000 0.3348 0.4272; neighbours 1 O at 1.58 Å, 3 Mg at 1.94–2.20 Å
O ×4 at 0.4989 0.2159 0.3822; neighbours 1 Si at 1.63 Å, 3 Mg at 2.07–2.10 Å
O ×4 at 0.9257 0.1478 0.3346; neighbours 1 Si at 1.60 Å, 2 Mg at 1.92–1.95 Å
O ×4 at 0.4235 0.2545 0.5785; neighbours 2 Si at 1.61 Å
O ×4 at 0.5650 0.1413 0.4911; neighbours 2 Si at 1.61 Å
O ×4 at 0.2700 0.0146 0.4062; neighbours 2 Si at 1.61 Å
O ×4 at 0.7808 0.0217 0.4183; neighbours 2 Si at 1.61 Å
Volume 167.5 Å³ per formula unit, formation energy -911 kcal/mol